# Relaxed crystal structures (calculated, ±6 kJ/mol per atom)

### Ru3Rh
Space group P6_3/mmc (No. 194), 8 atoms in the conventional cell
Cell: a = 5.393 Å, c = 4.275 Å
Ru ×6 at 0.1665 0.3331 0.2500; neighbours 8 Ru at 2.64–2.70 Å, 4 Rh at 2.65–2.70 Å
Rh ×2 at 0.3333 0.6667 0.7500; neighbours 12 Ru at 2.65–2.70 Å
Volume 53.8 Å³ per formula unit, formation energy 1 kJ/mol

### AgMgFeO2
Space group R3m (No. 160), 15 atoms in the conventional cell
Cell: a = 3.145 Å, c = 23.240 Å
Mg ×3 at 0.3333 0.6667 0.8924; neighbours 4 O at 1.89–2.04 Å
Fe ×3 at 0.0000 0.0000 0.0139; neighbours 3 O at 1.98 Å
Ag ×3 at 0.6667 0.3333 0.1068; neighbours 1 O at 2.24 Å
O ×3 at 0.3333 0.6667 0.9803; neighbours 3 Fe at 1.98 Å, 1 Mg at 2.04 Å
O ×3 at 0.0000 0.0000 0.8698; neighbours 3 Mg at 1.89 Å, 1 Ag at 2.24 Å
Volume 66.4 Å³ per formula unit, formation energy -729 kJ/mol

### TaTe4Cl4O
Space group P2_1/c (No. 14), 80 atoms in the conventional cell
Cell: a = 7.826 Å, b = 13.347 Å, c = 22.134 Å, β = 99.50 °
Ta ×4 at 0.5152 0.1864 0.9610; neighbours 2 O at 1.85–1.93 Å, 4 Cl at 2.34–2.50 Å
Ta ×4 at 0.5021 0.9316 0.8856; neighbours 2 O at 1.86–1.93 Å, 4 Cl at 2.33–2.46 Å
Te ×4 at 0.1683 0.4469 0.7612; neighbours 2 Te at 2.66–2.84 Å
Te ×4 at 0.1011 0.1788 0.7204; neighbours 2 Te at 2.70–2.75 Å
Te ×4 at 0.8727 0.1878 0.7992; neighbours 2 Te at 2.70–2.82 Å
Te ×4 at 0.8541 0.1844 0.6167; neighbours 3 Te at 2.75–2.87 Å
Te ×4 at 0.8416 0.3982 0.7935; neighbours 3 Te at 2.80–2.84 Å
Te ×4 at 0.3267 0.5057 0.8714; neighbours 2 Te at 2.66–2.81 Å
Te ×4 at 0.1400 0.1038 0.5658; neighbours 2 Te at 2.68–2.87 Å
Te ×4 at 0.9369 0.4103 0.9207; neighbours 2 Te at 2.68–2.80 Å
Cl ×4 at 0.8202 0.1803 0.9790; neighbours 1 Ta at 2.36 Å
Cl ×4 at 0.5081 0.0262 0.7906; neighbours 1 Ta at 2.46 Å
Cl ×4 at 0.2144 0.2031 0.9486; neighbours 1 Ta at 2.34 Å
Cl ×4 at 0.1934 0.9429 0.8600; neighbours 1 Ta at 2.39 Å
Cl ×4 at 0.5367 0.3601 0.0044; neighbours 1 Ta at 2.50 Å
Cl ×4 at 0.4920 0.7815 0.8251; neighbours 1 Ta at 2.40 Å
Cl ×4 at 0.5154 0.2666 0.8635; neighbours 1 Ta at 2.41 Å
Cl ×4 at 0.8037 0.9253 0.9024; neighbours 1 Ta at 2.33 Å
O ×4 at 0.5166 0.1408 0.0438; neighbours 2 Ta at 1.86–1.93 Å
O ×4 at 0.5034 0.0600 0.9258; neighbours 2 Ta at 1.85–1.93 Å
Volume 285.0 Å³ per formula unit, formation energy -1035 kJ/mol

### UH13C3N6ClO10
Space group P-1 (No. 2), 68 atoms in the conventional cell
Cell: a = 7.090 Å, b = 10.073 Å, c = 10.908 Å, α = 104.94 °, β = 103.00 °, γ = 108.58 °
U ×2 at 0.4440 0.4171 0.1362; neighbours 7 O at 1.79–2.41 Å
H ×2 at 0.2586 0.3060 0.8447; neighbours 1 O at 0.97 Å
H ×2 at 0.8220 0.0427 0.0768; neighbours 1 N at 1.01 Å
H ×2 at 0.6443 0.1121 0.0153; neighbours 1 N at 1.01 Å
H ×2 at 0.9959 0.3555 0.9137; neighbours 1 N at 1.01 Å
H ×2 at 0.7310 0.2757 0.9002; neighbours 1 N at 1.01 Å
H ×2 at 0.0705 0.7658 0.4080; neighbours 1 N at 1.01 Å
H ×2 at 0.2477 0.6795 0.4048; neighbours 1 N at 1.01 Å
H ×2 at 0.8546 0.3175 0.3024; neighbours 1 N at 1.01 Å
H ×2 at 0.1209 0.4172 0.3380; neighbours 1 N at 1.01 Å
H ×2 at 0.3500 0.0984 0.1890; neighbours 1 N at 1.01 Å
H ×2 at 0.4174 0.0535 0.3312; neighbours 1 N at 1.01 Å
H ×2 at 0.3642 0.3543 0.5430; neighbours 1 N at 1.01 Å
H ×2 at 0.3738 0.1835 0.5235; neighbours 1 N at 1.01 Å
C ×2 at 0.9299 0.1965 0.9961; neighbours 1 O at 1.26 Å, 2 N at 1.33–1.35 Å
C ×2 at 0.9371 0.5403 0.3484; neighbours 1 O at 1.27 Å, 2 N at 1.33 Å
C ×2 at 0.3760 0.2495 0.3639; neighbours 1 O at 1.26 Å, 2 N at 1.33–1.35 Å
N ×2 at 0.7743 0.0917 0.0132; neighbours 2 H at 1.01 Å, 1 C at 1.35 Å
N ×2 at 0.8809 0.2854 0.9350; neighbours 2 H at 1.01 Å, 1 C at 1.33 Å
N ×2 at 0.0975 0.6717 0.3838; neighbours 2 H at 1.01 Å, 1 C at 1.33 Å
N ×2 at 0.9756 0.4168 0.3295; neighbours 2 H at 1.01 Å, 1 C at 1.33 Å
N ×2 at 0.3851 0.1255 0.2895; neighbours 2 H at 1.01 Å, 1 C at 1.33 Å
N ×2 at 0.4084 0.2746 0.4959; neighbours 2 H at 1.01 Å, 1 C at 1.35 Å
Cl ×2 at 0.2364 0.0271 0.6820; neighbours 4 O at 1.43–1.45 Å
O ×2 at 0.1168 0.2048 0.0338; neighbours 1 C at 1.26 Å, 1 U at 2.38 Å
O ×2 at 0.7506 0.5337 0.3333; neighbours 1 C at 1.27 Å, 1 U at 2.39 Å
O ×2 at 0.3471 0.3452 0.3152; neighbours 1 C at 1.26 Å, 1 U at 2.41 Å
O ×2 at 0.3108 0.4045 0.9134; neighbours 1 H at 0.97 Å, 2 U at 2.34 Å
O ×2 at 0.5482 0.2792 0.0883; neighbours 1 U at 1.79 Å
O ×2 at 0.3385 0.5528 0.1888; neighbours 1 U at 1.79 Å
O ×2 at 0.0800 0.8858 0.6647; neighbours 1 Cl at 1.43 Å
O ×2 at 0.3996 0.0840 0.8108; neighbours 1 Cl at 1.44 Å
O ×2 at 0.3295 0.0074 0.5765; neighbours 1 Cl at 1.45 Å
O ×2 at 0.1422 0.1335 0.6752; neighbours 1 Cl at 1.44 Å
Volume 336.0 Å³ per formula unit, formation energy -2681 kJ/mol